## In4N2Se3 polymorphs (computed, ±1.4 kcal/mol)

1) Pnma, 201.8 Å³ per formula unit, relative energy 0.0 kcal/mol; a = 6.423 Å, b = 11.712 Å, c = 10.732 Å
   In: 2 N at 2.11–2.21 Å, 2 to 3 Se at 2.51–2.73 Å
   Se: 3 In at 2.51–2.73 Å
   N: 4 In at 2.11–2.21 Å

2) P2_1, 212.9 Å³ per formula unit, relative energy 15.6 kcal/mol; a = 3.756 Å, b = 8.889 Å, c = 12.752 Å, β = 90.2 °
   In: 2 N at 2.15–2.25 Å, 2 to 3 Se at 2.53–3.37 Å
   Se: 3 to 4 In at 2.53–3.37 Å
   N: 4 In at 2.15–2.25 Å


## TInSe2 (C2/c), T = K, Rb and Cs (±3 kJ/mol per atom)

| compound | a (Å) | b (Å) | c (Å) | β (°) | volume per formula unit (Å³) | formation energy from the elements (kJ/mol) |
| --- | --- | --- | --- | --- | --- | --- |
| KInSe2 | 11.375 | 11.376 | 15.547 | 100.5 | 123.6 | -416 |
| RbInSe2 | 11.446 | 11.444 | 16.143 | 100.2 | 130.1 | -425 |
| CsInSe2 | 11.508 | 11.508 | 16.909 | 99.8 | 137.9 | -442 |


## In2P3Se9 polymorphs (±2 kcal/mol)

a) P-1, 348.7 Å³ per formula unit, energy above the lowest 0.0 kcal/mol
   In: 6 Se at 2.67–2.88 Å
   P: 3 Se at 2.17–2.23 Å, 1 P at 2.23 Å
   Se: 1 P at 2.17–2.23 Å, 1 to 2 In at 2.67–2.88 Å

b) P-1, 347.9 Å³ per formula unit, energy above the lowest 1.3 kcal/mol
   In: 6 Se at 2.66–2.86 Å
   P: 3 Se at 2.16–2.23 Å, 1 P at 2.22 Å
   Se: 1 P at 2.16–2.23 Å, 1 to 2 In at 2.66–2.86 Å


## In2Se3 polymorphs (±3 kJ/mol)

A) P6_1, 140.9 Å³ per formula unit, relative energy 0.0 kJ/mol; a = 7.121 Å, c = 19.255 Å
   In (0.329, 0.984, 1.000): 4 Se at 2.55–2.62 Å
   In (0.008, 0.698, 0.472): 5 Se at 2.58–2.90 Å
   Se (0.695, 0.042, 0.636): 3 In at 2.58–2.63 Å
   Se (0.630, 0.661, 0.454): 3 In at 2.55–2.90 Å
   Se (0.925, 0.269, 0.826): 3 In at 2.57–2.84 Å
B) C2/m, 137.8 Å³ per formula unit, relative energy 152.6 kJ/mol; a = 10.424 Å, b = 4.218 Å, c = 6.414 Å, β = 102.3 °
   In (0.880, 0.000, 0.852): 4 Se at 2.62–3.00 Å, 1 In at 2.79 Å
   Se (0.770, 0.000, 0.247): 1 Se at 2.60 Å, 3 In at 2.62–3.00 Å
   Se (0.000, 0.000, 0.500): 2 Se at 2.60 Å, 2 In at 2.80 Å
C) P6_5, 142.1 Å³ per formula unit, relative energy 0.6 kJ/mol; a = 7.027 Å, c = 19.946 Å
   In (0.009, 0.674, 0.632): 4 Se at 2.51–2.64 Å
   In (0.011, 0.656, 0.298): 4 Se at 2.51–2.62 Å
   Se (0.629, 0.624, 0.668): 3 In at 2.61–2.64 Å
   Se (0.671, 0.980, 0.177): 2 In at 2.51 Å
   Se (0.701, 0.022, 0.501): 3 In at 2.61–2.62 Å


## LiInSe2 polymorphs (±7 meV/atom)

A) R-3m, 83.5 Å³ per formula unit, relative energy 60 meV/atom
   Li: 6 Se at 2.77 Å
   In: 6 Se at 2.73 Å
   Se: 3 In at 2.73 Å, 3 Li at 2.77 Å
B) I4_1/amd, 85.1 Å³ per formula unit, relative energy 102 meV/atom
   Li: 6 Se at 2.78–2.88 Å
   In: 6 Se at 2.63–2.78 Å
   Se: 3 In at 2.63–2.78 Å, 3 Li at 2.78–2.88 Å
C) I-42d, 101.5 Å³ per formula unit, relative energy 0 meV/atom
   Li: 4 Se at 2.52 Å
   In: 4 Se at 2.57 Å
   Se: 2 Li at 2.52 Å, 2 In at 2.57 Å
D) Pna2_1, 101.9 Å³ per formula unit, relative energy 1 meV/atom
   Li: 4 Se at 2.51–2.54 Å
   In: 4 Se at 2.57 Å
   Se: 2 Li at 2.51 Å, 2 In at 2.57 Å
   Se: 2 Li at 2.53 Å, 2 In at 2.57 Å


## ZnIn2Se4 polymorphs

1) I-4, 184.2 Å³ per formula unit, relative energy 0 meV/atom
   Zn: 4 Se at 2.47 Å
   In: 4 Se at 2.58 Å
   In: 4 Se at 2.58 Å
   Se: 1 Zn at 2.47 Å, 2 In at 2.58 Å

2) I-42m, 184.8 Å³ per formula unit, relative energy 1 meV/atom
   Zn: 4 Se at 2.47 Å
   In: 4 Se at 2.58 Å
   Se: 1 Zn at 2.47 Å, 2 In at 2.58 Å

3) Fd-3m, 169.6 Å³ per formula unit, relative energy 48 meV/atom
   Zn: 4 Se at 2.49 Å
   In: 6 Se at 2.72 Å
   Se: 1 Zn at 2.49 Å, 3 In at 2.72 Å